# Crystal structures of CaCo3O7 (calculated, ±7 kJ/mol)

1) Pnma, 133.7 Å³ per formula unit, relative energy 66.3 kJ/mol; a = 10.030 Å, b = 10.358 Å, c = 5.147 Å
   Ca: 8 O at 2.35–3.05 Å
   Co: 5 O at 1.66–2.03 Å
   O: 1 to 3 Co at 1.66–2.03 Å, 1 to 2 Ca at 2.35–3.05 Å
2) P2_1/c, 119.7 Å³ per formula unit, relative energy 0.0 kJ/mol; a = 6.530 Å, b = 13.896 Å, c = 10.871 Å, β = 103.9 °
   Ca: 8 to 9 O at 2.30–2.97 Å
   Co: 4 to 6 O at 1.65–1.96 Å
   O: 1 to 3 Co at 1.65–1.96 Å, 0 to 2 Ca at 2.30–2.97 Å

* * *

# Crystal structures of CaCoF5 (±5 kJ/mol)

a) C2/c, 98.5 Å³ per formula unit, energy above the lowest 0.0 kJ/mol
   Ca: 7 F at 2.24–2.39 Å
   Co: 6 F at 1.82–1.96 Å
   F: 2 Co at 1.96 Å, 1 Ca at 2.39 Å
   F: 1 Co at 1.82 Å, 1 Ca at 2.24 Å
   F: 1 Co at 1.94 Å, 2 Ca at 2.28–2.39 Å
b) P2_1/c, 96.2 Å³ per formula unit, energy above the lowest 8.7 kJ/mol
   Ca: 7 F at 2.20–2.41 Å
   Co: 6 F at 1.82–1.96 Å
   F: 1 Co at 1.95 Å, 2 Ca at 2.29–2.37 Å
   F: 1 Co at 1.90 Å, 2 Ca at 2.30–2.38 Å
   F: 1 Co at 1.82 Å, 1 Ca at 2.24 Å
   F: 1 Co at 1.85 Å, 1 Ca at 2.20 Å
   F: 2 Co at 1.96 Å, 1 Ca at 2.41 Å

* * *

# Crystal structures of Ca3CoO6 (±1.5 kcal/mol)

a) C2, 125.3 Å³ per formula unit, relative energy 0.0 kcal/mol; a = 9.121 Å, b = 8.767 Å, c = 12.554 Å, β = 93.5 °
   Ca: 8 O at 2.29–2.55 Å
   Co: 6 O at 1.78–1.99 Å
   O: 1 Co at 1.78–1.99 Å, 4 Ca at 2.29–2.55 Å

b) C2, 125.6 Å³ per formula unit, relative energy 0.0 kcal/mol; a = 15.065 Å, b = 8.745 Å, c = 9.151 Å, β = 123.5 °
   Ca: 8 O at 2.30–2.54 Å
   Co: 6 O at 1.77–2.02 Å
   O: 1 Co at 1.77–2.02 Å, 4 Ca at 2.30–2.54 Å

c) R-3c, 124.9 Å³ per formula unit, relative energy 0.3 kcal/mol; a = 8.746 Å, c = 11.316 Å
   Ca: 8 O at 2.36–2.52 Å
   Co: 6 O at 1.86 Å
   O: 1 Co at 1.86 Å, 4 Ca at 2.36–2.52 Å